Crystal structures (calculated, ±0.9 kcal/mol per atom)

### Ca3PbTi4O12
Space group Pm (No. 6), 20 atoms in the conventional cell
Cell: a = 5.428 Å, b = 7.660 Å, c = 5.475 Å, β = 90.04 °
Ca ×1 at 0.0022 0.5000 0.5229; neighbours 10 O at 2.35–3.08 Å
Ca ×1 at 0.4943 0.0000 0.9550; neighbours 10 O at 2.38–3.11 Å
Ca ×1 at 0.0065 0.0000 0.4631; neighbours 12 O at 2.40–3.15 Å
Ti ×2 at 0.5077 0.7528 0.4814; neighbours 6 O at 1.85–2.11 Å
Ti ×2 at 0.9997 0.2446 0.9871; neighbours 6 O at 1.86–2.08 Å
Pb ×1 at 0.5029 0.5000 0.9941; neighbours 10 O at 2.40–2.93 Å
O ×1 at 0.4351 0.5000 0.5176; neighbours 2 Ti at 1.99 Å, 2 Ca at 2.35–3.08 Å, 2 Pb at 2.63–2.89 Å
O ×1 at 0.0422 0.5000 0.9840; neighbours 2 Ti at 1.97 Å, 2 Pb at 2.50–2.93 Å, 2 Ca at 2.53–2.96 Å
O ×1 at 0.5665 0.0000 0.5154; neighbours 2 Ti at 1.93 Å, 4 Ca at 2.41–3.09 Å
O ×1 at 0.9262 0.0000 0.0325; neighbours 2 Ti at 1.93 Å, 4 Ca at 2.38–3.15 Å
O ×2 at 0.7159 0.7323 0.7896; neighbours 2 Ti at 1.89–2.04 Å, 1 Pb at 2.40 Å, 3 Ca at 2.54–3.15 Å
O ×2 at 0.7918 0.2819 0.3012; neighbours 2 Ti at 1.85–2.08 Å, 2 Ca at 2.36–2.61 Å, 1 Pb at 2.84 Å
O ×2 at 0.2846 0.2106 0.2236; neighbours 2 Ti at 1.88–2.03 Å, 2 Ca at 2.46–2.57 Å, 1 Pb at 2.81 Å
O ×2 at 0.2122 0.7902 0.7250; neighbours 2 Ti at 1.86–2.11 Å, 3 Ca at 2.43–2.73 Å
Volume 227.7 Å³ per formula unit, formation energy -1472 kcal/mol

### CaPb2UO6
Space group P2_1/c (No. 14), 20 atoms in the conventional cell
Cell: a = 5.823 Å, b = 6.144 Å, c = 10.421 Å, β = 123.57 °
Ca ×2 at 0.0000 0.5000 0.0000; neighbours 6 O at 2.32–2.41 Å
U ×2 at 0.5000 0.5000 0.5000; neighbours 6 O at 1.99–2.18 Å
Pb ×4 at 0.7534 0.4490 0.2700; neighbours 7 O at 2.33–3.08 Å
O ×4 at 0.6445 0.0445 0.2413; neighbours 1 U at 2.18 Å, 2 Pb at 2.33–2.54 Å, 1 Ca at 2.34 Å
O ×4 at 0.8347 0.1669 0.0212; neighbours 1 U at 2.10 Å, 1 Ca at 2.32 Å, 2 Pb at 2.49–2.55 Å
O ×4 at 0.2864 0.2735 0.9543; neighbours 1 U at 1.99 Å, 1 Ca at 2.41 Å, 3 Pb at 2.80–3.08 Å
Volume 155.3 Å³ per formula unit, formation energy -573 kcal/mol

### Ca2PbV2O8
Space group R3m (No. 160), 39 atoms in the conventional cell
Cell: a = 5.569 Å, c = 19.285 Å
Ca ×3 at 0.3333 0.6667 0.4702; neighbours 10 O at 2.28–2.88 Å
Ca ×3 at 0.3333 0.6667 0.6666; neighbours 6 O at 2.46–2.49 Å
V ×3 at 0.0000 0.0000 0.4038; neighbours 4 O at 1.67–1.72 Å
V ×3 at 0.0000 0.0000 0.5977; neighbours 4 O at 1.69–1.72 Å
Pb ×3 at 0.6667 0.3333 0.5298; neighbours 10 O at 2.33–2.88 Å
O ×9 at 0.6635 0.8318 0.5673; neighbours 1 V at 1.72 Å, 2 Ca at 2.46–2.49 Å, 2 Pb at 2.88 Å
O ×9 at 0.3388 0.1694 0.4313; neighbours 1 V at 1.72 Å, 3 Ca at 2.46–2.88 Å, 1 Pb at 2.47 Å
O ×3 at 0.6667 0.3333 0.6508; neighbours 1 V at 1.67 Å, 1 Pb at 2.33 Å
O ×3 at 0.3333 0.6667 0.3518; neighbours 1 V at 1.69 Å, 1 Ca at 2.28 Å
Volume 172.6 Å³ per formula unit, formation energy -786 kcal/mol

### CaPb2WO6
Space group Fm-3m (No. 225), 40 atoms in the conventional cell
Cell: a = 8.248 Å
Ca ×4 at 0.5000 0.0000 0.5000; neighbours 6 O at 2.22 Å
Pb ×8 at 0.2500 0.7500 0.7500; neighbours 12 O at 2.92 Å
W ×4 at 0.0000 0.5000 0.0000; neighbours 6 O at 1.91 Å
O ×24 at 0.7687 0.5000 0.0000; neighbours 1 W at 1.91 Å, 1 Ca at 2.22 Å, 4 Pb at 2.92 Å
Volume 140.3 Å³ per formula unit, formation energy -461 kcal/mol